# Crystal structure (calculated, machine-learned potential, ±1.2 kcal/mol per atom)

Na2TiAu
Space group Immm (No. 71), 8 atoms in the conventional cell
Cell: a = 3.085 Å, b = 4.396 Å, c = 15.516 Å
Na ×4 at 0.0000 0.0000 0.8344; neighbours 2 Au at 3.00 Å, 6 Na at 3.09–3.75 Å, 2 Ti at 3.38 Å
Ti ×2 at 0.5000 0.0000 0.5000; neighbours 4 Au at 2.69 Å, 2 Ti at 3.09 Å, 4 Na at 3.38 Å
Au ×2 at 0.5000 0.0000 0.0000; neighbours 4 Ti at 2.69 Å, 4 Na at 3.00 Å, 2 Au at 3.09 Å
Volume 105.2 Å³ per formula unit, formation energy 18 kcal/mol


# Crystal structures (±0.7 kcal/mol per atom)

Sr3Ca5Mn7FeO20
Space group P1 (No. 1), 144 atoms in the conventional cell
Cell: a = 10.670 Å, b = 10.758 Å, c = 17.532 Å, α = 107.81 °, β = 107.65 °, γ = 90.04 °
Sr: neighbours 9 O at 2.41–3.01 Å
Ca: neighbours 9 O at 2.27–3.13 Å
Mn: neighbours 4 to 6 O at 1.82–2.36 Å
Fe: neighbours 6 O at 1.89–2.22 Å
O: neighbours 0 to 2 Mn at 1.82–2.36 Å, 0 to 4 Ca at 2.27–3.13 Å, 0 to 4 Sr at 2.41–3.01 Å, 0 to 2 Fe at 1.89–2.22 Å
Volume 454.0 Å³ per formula unit, formation energy -2124 kcal/mol

---

RhS
Space group P6_3mc (No. 186), 4 atoms in the conventional cell
Cell: a = 3.265 Å, c = 7.266 Å
Rh ×2 at 0.6667 0.3333 0.5201
S ×2 at 0.6667 0.3333 0.8549
Volume 33.5 Å³ per formula unit, formation energy -8 kcal/mol

---

HgCr2S4
Space group C2/m (No. 12), 14 atoms in the conventional cell
Cell: a = 13.534 Å, b = 3.565 Å, c = 5.974 Å, β = 100.42 °
Cr ×4 at 0.2534 0.5000 0.2616
Hg ×2 at 0.5000 0.0000 0.0000
S ×4 at 0.3449 0.0000 0.1224
S ×4 at 0.3477 0.5000 0.6348
Volume 141.8 Å³ per formula unit, formation energy -111 kcal/mol